## Lowest-energy products of mixtures of solids, 0 K (calculated, machine-learned potential)

As2Se3 + 5 NiSe ⟶ 3 NiSe2 + 2 NiAsSe   −80 ± 40 kJ/mol
WBr4 + EuBr3: no products of lower energy found
OsBr4 + CoBr2: no products of lower energy found
SnCl4 + TaCl5: no products of lower energy found
LiF + Th: no products of lower energy found
PdF2 + Au: no products of lower energy found

* * *

InI3 + AgI: no products of lower energy found

ZrSe2 + Ga2Se3: no products of lower energy found

NdN + HoN: no products of lower energy found

* * *

2 CeF4 + Mn ⟶ 2 CeF3 + MnF2   -114 ± 5 kcal/mol
Sb2Te3 + 2 Pr ⟶ Sb + PrTe2 + PrSbTe   -189 ± 6 kcal/mol
5 MoTe2 + 10 Sn ⟶ 2 MoSn2 + Mo3Te4 + 6 SnTe   -20 ± 20 kcal/mol
Sc2Te3 + 2 Dy ⟶ 2 DyTe + Sc2Te   -44 ± 6 kcal/mol
3 PtI4 + 4 Ce ⟶ 3 Pt + 4 CeI3   -584 ± 9 kcal/mol
Gd2S3 + 3 Lu2S3 ⟶ 2 GdLu3S6   -9 ± 11 kcal/mol
HoF3 + V: no products of lower energy found
Nd2Se3 + Yb2Se3 ⟶ 2 YbNdSe3   -3 ± 7 kcal/mol

* * *

CuF2 + ZrF4: no products of lower energy found

IrS2 + ZnS: no products of lower energy found

Y2O3 + Np: no products of lower energy found

HfBr4 + BBr3: no products of lower energy found

3 GeI2 + 2 PI3 -> 2 P + 3 GeI4
Formation energies (kJ/mol): GeI2 −89.36; PI3 −23.35; P 0.00; GeI4 −159.78.
ΔE = 2×(0.00) + 3×(−159.78) − 3×(−89.36) − 2×(−23.35) ≈ −165 ± 30 kJ/mol

CsBr + KBr: no products of lower energy found

SbI3 + TlI: no products of lower energy found

Nd2Se3 + 2 La -> Nd + 2 LaSe + NdSe
Formation energies (kJ/mol): Nd2Se3 −1064; La 0; Nd 0; LaSe −427; NdSe −417.
ΔE = 1×(0) + 2×(−427) + 1×(−417) − 1×(−1064) − 2×(0) = −207 ± 30 kJ/mol

LaF3 + Ti: no products of lower energy found

LuBr3 + PrBr3: no products of lower energy found